Crystal structures (computed, machine-learned potential, ±0.05 eV/atom)

### LiVP2O7
Space group C2/c (No. 15), 88 atoms in the conventional cell
Cell: a = 9.587 Å, b = 8.109 Å, c = 13.019 Å, β = 110.36 °
Li ×8 at 0.8741 0.1065 0.3506
V ×8 at 0.6383 0.7666 0.6414
P ×8 at 0.6692 0.5795 0.8641
P ×8 at 0.8745 0.4574 0.0734
O ×8 at 0.0221 0.0916 0.8828
O ×8 at 0.7615 0.4257 0.1287
O ×8 at 0.6806 0.4146 0.8130
O ×8 at 0.9870 0.5431 0.3553
O ×8 at 0.7016 0.7257 0.8025
O ×8 at 0.7977 0.5907 0.9797
O ×8 at 0.0925 0.3043 0.4817
Volume 118.6 Å³ per formula unit, formation energy -2.620 eV/atom

---

### ZnHgS2
Space group R3m (No. 160), 12 atoms in the conventional cell
Cell: a = 3.962 Å, c = 19.625 Å
Zn ×3 at 0.3333 0.6667 0.1678
Hg ×3 at 0.6667 0.3333 0.3303
S ×3 at 0.6667 0.3333 0.2028
S ×3 at 0.3333 0.6667 0.0494
Volume 88.9 Å³ per formula unit, formation energy -0.613 eV/atom
Same arrangement of atoms: CdFeS2, B2CN, ZnSiAs2, CoMnN2

---

### Rb2Be2NiO6F8
Space group P2_1/c (No. 14), 38 atoms in the conventional cell
Cell: a = 5.613 Å, b = 12.104 Å, c = 8.002 Å, β = 97.21 °
Rb ×4 at 0.2403 0.3559 0.4276
Be ×4 at 0.1887 0.6370 0.3147
Ni ×2 at 0.5000 0.5000 0.0000
O ×4 at 0.6427 0.5471 0.2053
O ×4 at 0.7029 0.8872 0.4711
O ×4 at 0.2532 0.6018 0.0025
F ×4 at 0.4099 0.6857 0.2287
F ×4 at 0.2693 0.9106 0.9863
F ×4 at 0.1077 0.5312 0.1942
F ×4 at 0.9928 0.7206 0.3093
Volume 269.7 Å³ per formula unit, formation energy -1.288 eV/atom

---

### ScAg2Hg
Space group I-4m2 (No. 119), 8 atoms in the conventional cell
Cell: a = 4.402 Å, c = 7.625 Å
Sc ×2 at 0.5000 0.0000 0.2500
Ag ×2 at 0.5000 0.5000 0.0000
Ag ×2 at 0.0000 0.5000 0.2500
Hg ×2 at 0.0000 0.0000 0.0000
Volume 73.9 Å³ per formula unit, formation energy -0.272 eV/atom

---

### NaCdVO4
Space group Cmcm (No. 63), 28 atoms in the conventional cell
Cell: a = 6.026 Å, b = 9.290 Å, c = 6.749 Å
Na ×4 at 0.0000 0.0000 0.0000
V ×4 at 0.0000 0.6409 0.7500
Cd ×4 at 0.0000 0.3244 0.7500
O ×8 at 0.2736 0.9705 0.2500
O ×8 at 0.0000 0.2498 0.4553
Volume 94.4 Å³ per formula unit, formation energy -2.073 eV/atom

---

### In2WO6
Space group P2/c (No. 13), 36 atoms in the conventional cell
Cell: a = 7.316 Å, b = 5.089 Å, c = 11.602 Å, β = 97.86 °
In ×2 at 0.0000 0.7804 0.7500
In ×4 at 0.2317 0.2341 0.6050
In ×2 at 0.5000 0.7082 0.7500
W ×4 at 0.2651 0.2706 0.8963
O ×4 at 0.0303 0.0869 0.8754
O ×4 at 0.1571 0.5654 0.9450
O ×4 at 0.2081 0.5096 0.7350
O ×4 at 0.3084 0.0140 0.7736
O ×4 at 0.3393 0.8893 0.5325
O ×4 at 0.4995 0.4106 0.8829
Volume 107.0 Å³ per formula unit, formation energy -2.033 eV/atom

---

### Rb2TeBr6
Space group I4/m (No. 87), 18 atoms in the conventional cell
Cell: a = 7.471 Å, c = 10.748 Å
Rb ×4 at 0.0000 0.5000 0.2500
Te ×2 at 0.0000 0.0000 0.0000
Br ×8 at 0.2785 0.7729 0.0000
Br ×4 at 0.5000 0.5000 0.2500
Volume 299.9 Å³ per formula unit, formation energy -1.149 eV/atom

---

### In23Se28
Space group Cm (No. 8), 102 atoms in the conventional cell
Cell: a = 18.740 Å, b = 8.039 Å, c = 18.217 Å, β = 109.33 °
In ×2 at 0.1906 0.0000 0.4640
In ×2 at 0.1880 0.5000 0.4585
In ×4 at 0.0538 0.2492 0.5321
In ×2 at 0.9157 0.5000 0.6023
In ×2 at 0.9168 0.0000 0.6039
In ×4 at 0.8310 0.2500 0.3935
In ×2 at 0.8084 0.0000 0.1886
In ×2 at 0.8121 0.5000 0.1879
In ×4 at 0.9419 0.7498 0.8138
In ×2 at 0.2798 0.0000 0.9540
In ×2 at 0.2788 0.5000 0.9527
In ×4 at 0.9744 0.2491 0.0499
In ×2 at 0.6544 0.5000 0.1342
In ×2 at 0.6524 0.0000 0.1332
In ×4 at 0.0978 0.2496 0.8724
In ×2 at 0.0226 0.0000 0.2735
In ×4 at 0.2244 0.7493 0.7233
Se ×2 at 0.0431 0.5000 0.9972
Se ×2 at 0.0437 0.0000 0.9973
Se ×4 at 0.7101 0.2497 0.0046
Se ×2 at 0.1609 0.0000 0.8168
Se ×2 at 0.1598 0.5000 0.8163
Se ×4 at 0.0901 0.2485 0.1862
Se ×2 at 0.8660 0.5000 0.7276
Se ×2 at 0.8664 0.0000 0.7277
Se ×4 at 0.8855 0.2478 0.2738
Se ×2 at 0.8929 0.0000 0.0936
Se ×2 at 0.8938 0.5000 0.0919
Se ×4 at 0.3589 0.2507 0.9083
Se ×2 at 0.9440 0.0000 0.4677
Se ×2 at 0.9442 0.5000 0.4668
Se ×4 at 0.8055 0.7499 0.5313
Se ×2 at 0.7346 0.5000 0.3399
Se ×2 at 0.7353 0.0000 0.3387
Se ×4 at 0.0141 0.2510 0.6591
Se ×2 at 0.1570 0.0000 0.5946
Se ×2 at 0.1574 0.5000 0.5909
Se ×4 at 0.0903 0.2473 0.4043
Volume 1294.8 Å³ per formula unit, formation energy -0.609 eV/atom